## Relaxed crystal structures (calculated, ±0.03 eV per atom)

### Li3Fe2P3O12
Space group C2 (No. 5), 160 atoms in the conventional cell
Cell: a = 14.121 Å, b = 13.280 Å, c = 9.604 Å, β = 94.63 °
Li ×4 at 0.2374 0.7353 0.2127; neighbours 4 O at 2.00–2.47 Å
Li ×4 at 0.1865 0.4323 0.6576; neighbours 3 O at 1.83–1.91 Å
Li ×4 at 0.1726 0.5919 0.0299; neighbours 4 O at 1.91–2.35 Å
Li ×4 at 0.2635 0.5329 0.3335; neighbours 3 O at 1.96–1.99 Å
Li ×4 at 0.1211 0.2158 0.5212; neighbours 3 O at 1.86–1.94 Å
Li ×4 at 0.6425 0.4062 0.1132; neighbours 3 O at 1.85–1.97 Å
Fe ×4 at 0.1110 0.8573 0.7255; neighbours 6 O at 1.91–2.13 Å
Fe ×4 at 0.1092 0.1394 0.2248; neighbours 6 O at 1.90–2.14 Å
Fe ×2 at 0.0000 0.4716 0.0000; neighbours 6 O at 1.93–2.10 Å
Fe ×2 at 0.0000 0.2506 0.0000; neighbours 6 O at 1.96–1.97 Å
Fe ×2 at 0.0000 0.7502 0.5000; neighbours 6 O at 1.97 Å
Fe ×2 at 0.0000 0.5296 0.5000; neighbours 6 O at 1.90–2.08 Å
P ×4 at 0.3901 0.4406 0.5960; neighbours 4 O at 1.52–1.56 Å
P ×4 at 0.3868 0.5636 0.0952; neighbours 4 O at 1.52–1.56 Å
P ×4 at 0.1987 0.6482 0.5718; neighbours 4 O at 1.52–1.56 Å
P ×4 at 0.1981 0.3517 0.0711; neighbours 4 O at 1.50–1.57 Å
P ×4 at 0.0096 0.3383 0.6986; neighbours 4 O at 1.52–1.56 Å
P ×4 at 0.9885 0.6637 0.8018; neighbours 4 O at 1.51–1.58 Å
O ×4 at 0.4275 0.5454 0.6389; neighbours 1 P at 1.53 Å, 1 Fe at 1.91 Å
O ×4 at 0.4239 0.4628 0.1515; neighbours 1 P at 1.52 Å, 1 Fe at 1.92 Å
O ×4 at 0.3682 0.5502 0.9353; neighbours 1 P at 1.55 Å, 1 Li at 1.97 Å, 1 Fe at 1.99 Å
O ×4 at 0.3561 0.4440 0.4400; neighbours 1 P at 1.54 Å, 1 Li at 1.98 Å, 1 Fe at 2.05 Å
O ×4 at 0.3138 0.4066 0.6879; neighbours 1 P at 1.52 Å, 2 Li at 1.83–1.96 Å
O ×4 at 0.2968 0.5980 0.1577; neighbours 1 P at 1.52 Å, 3 Li at 1.99–2.09 Å
O ×4 at 0.2607 0.6455 0.7093; neighbours 1 P at 1.53 Å, 1 Fe at 1.90 Å
O ×4 at 0.2556 0.3353 0.9479; neighbours 1 P at 1.50 Å, 2 Li at 1.85–2.04 Å
O ×4 at 0.2577 0.3633 0.2106; neighbours 1 P at 1.53 Å, 1 Fe at 1.91 Å
O ×4 at 0.2568 0.6553 0.4458; neighbours 1 P at 1.52 Å, 3 Li at 1.90–2.47 Å
O ×4 at 0.1335 0.7426 0.5770; neighbours 1 P at 1.56 Å, 2 Fe at 1.97–2.13 Å
O ×4 at 0.1383 0.5510 0.5639; neighbours 1 P at 1.54 Å, 1 Li at 1.91 Å, 1 Fe at 2.02 Å
O ×4 at 0.1078 0.3174 0.6520; neighbours 1 P at 1.52 Å, 2 Li at 1.86–1.89 Å
O ×4 at 0.1365 0.4481 0.0550; neighbours 1 P at 1.55 Å, 1 Fe at 1.98 Å, 1 Li at 2.00 Å
O ×4 at 0.1323 0.2570 0.0831; neighbours 1 P at 1.57 Å, 2 Fe at 1.97–2.11 Å
O ×4 at 0.1097 0.6791 0.1515; neighbours 1 P at 1.51 Å, 2 Li at 1.91–2.00 Å
O ×4 at 0.0555 0.7529 0.8315; neighbours 1 P at 1.53 Å, 1 Fe at 1.92 Å
O ×4 at 0.0582 0.2500 0.3401; neighbours 1 P at 1.54 Å, 1 Li at 1.94 Å, 1 Fe at 2.01 Å
O ×4 at 0.0387 0.5708 0.8699; neighbours 1 P at 1.54 Å, 1 Fe at 1.93 Å, 1 Li at 2.35 Å
O ×4 at 0.0208 0.3539 0.8603; neighbours 1 P at 1.56 Å, 2 Fe at 1.96–2.10 Å
O ×4 at 0.0328 0.1429 0.8717; neighbours 1 P at 1.56 Å, 2 Fe at 1.97–2.14 Å
O ×4 at 0.9735 0.8637 0.6236; neighbours 1 P at 1.56 Å, 2 Fe at 1.97–2.10 Å
O ×4 at 0.0336 0.4345 0.3643; neighbours 1 P at 1.52 Å, 1 Fe at 1.90 Å
O ×4 at 0.9776 0.6455 0.6386; neighbours 1 P at 1.58 Å, 2 Fe at 1.97–2.08 Å
Volume 224.4 Å³ per formula unit, formation energy -47.71 eV per formula unit

### LiFeP2O7
Space group P-1 (No. 2), 22 atoms in the conventional cell
Cell: a = 6.263 Å, b = 6.293 Å, c = 6.744 Å, α = 84.20 °, β = 67.04 °, γ = 81.51 °
Li ×2 at 0.7041 0.0081 0.8307; neighbours 4 O at 1.90–2.09 Å
Fe ×2 at 0.0962 0.6485 0.7766; neighbours 6 O at 1.93–2.13 Å
P ×2 at 0.3474 0.3935 0.3498; neighbours 4 O at 1.51–1.60 Å
P ×2 at 0.2143 0.1334 0.7677; neighbours 4 O at 1.48–1.58 Å
O ×2 at 0.2218 0.5971 0.4662; neighbours 1 P at 1.52 Å, 1 Fe at 1.97 Å
O ×2 at 0.6139 0.9560 0.1358; neighbours 1 P at 1.48 Å, 2 Li at 1.90–1.92 Å
O ×2 at 0.9362 0.0306 0.2467; neighbours 1 P at 1.53 Å, 1 Fe at 2.00 Å, 1 Li at 2.09 Å
O ×2 at 0.3595 0.2111 0.5288; neighbours 2 P at 1.58–1.60 Å
O ×2 at 0.2195 0.3089 0.2306; neighbours 1 P at 1.51 Å, 1 Fe at 1.97 Å, 1 Li at 2.03 Å
O ×2 at 0.0514 0.3322 0.8813; neighbours 1 P at 1.55 Å, 2 Fe at 2.07–2.13 Å
O ×2 at 0.5991 0.4111 0.2076; neighbours 1 P at 1.51 Å, 1 Fe at 1.93 Å
Volume 120.9 Å³ per formula unit, formation energy -26.41 eV per formula unit

### Li3Fe4P8O28
Space group Pc (No. 7), 86 atoms in the conventional cell
Cell: a = 11.003 Å, b = 9.604 Å, c = 9.446 Å, β = 101.18 °
Li ×2 at 0.9779 0.1432 0.4154; neighbours 4 O at 1.83–2.00 Å
Li ×2 at 0.4541 0.8450 0.3208; neighbours 4 O at 1.77–2.02 Å
Li ×2 at 0.5449 0.5358 0.3890; neighbours 5 O at 1.84–2.41 Å
Fe ×2 at 0.6782 0.8374 0.2072; neighbours 6 O at 1.85–2.36 Å
Fe ×2 at 0.8224 0.5421 0.2464; neighbours 5 O at 1.91–2.10 Å
Fe ×2 at 0.1682 0.0262 0.2333; neighbours 6 O at 1.91–2.15 Å
Fe ×2 at 0.3347 0.3123 0.2904; neighbours 6 O at 1.94–2.10 Å
P ×2 at 0.7517 0.3092 0.0234; neighbours 4 O at 1.47–1.57 Å
P ×2 at 0.8825 0.0441 0.1111; neighbours 4 O at 1.47–1.59 Å
P ×2 at 0.2480 0.8395 0.0624; neighbours 4 O at 1.51–1.59 Å
P ×2 at 0.4151 0.6036 0.1226; neighbours 4 O at 1.51–1.61 Å
P ×2 at 0.5752 0.1075 0.3774; neighbours 4 O at 1.50–1.58 Å
P ×2 at 0.7656 0.3225 0.4338; neighbours 4 O at 1.47–1.57 Å
P ×2 at 0.1190 0.5259 0.3870; neighbours 4 O at 1.49–1.57 Å
P ×2 at 0.2488 0.7988 0.4737; neighbours 4 O at 1.47–1.60 Å
O ×2 at 0.6223 0.3439 0.0292; neighbours 1 P at 1.47 Å, 1 Li at 1.84 Å
O ×2 at 0.5660 0.8932 0.0352; neighbours 1 P at 1.51 Å, 1 Fe at 1.92 Å
O ×2 at 0.7369 0.6682 0.0892; neighbours 1 P at 1.56 Å, 2 Fe at 2.00–2.14 Å
O ×2 at 0.7853 0.1678 0.1059; neighbours 2 P at 1.57–1.59 Å
O ×2 at 0.8474 0.4143 0.1001; neighbours 1 P at 1.54 Å, 1 Fe at 1.91 Å
O ×2 at 0.8204 0.9285 0.1816; neighbours 1 P at 1.52 Å, 1 Fe at 1.85 Å
O ×2 at 0.0012 0.0919 0.2170; neighbours 1 P at 1.55 Å, 1 Fe at 1.92 Å, 1 Li at 2.00 Å
O ×2 at 0.0957 0.5140 0.0404; neighbours 1 P at 1.57 Å
O ×2 at 0.2862 0.6856 0.1148; neighbours 2 P at 1.59–1.61 Å
O ×2 at 0.1161 0.8679 0.0774; neighbours 1 P at 1.51 Å, 1 Li at 1.94 Å, 1 Fe at 2.12 Å
O ×2 at 0.2218 0.2059 0.1298; neighbours 1 P at 1.56 Å, 2 Fe at 2.04–2.12 Å
O ×2 at 0.3927 0.4633 0.1839; neighbours 1 P at 1.51 Å, 1 Fe at 1.94 Å, 1 Li at 2.41 Å
O ×2 at 0.3238 0.9381 0.1709; neighbours 1 P at 1.52 Å, 1 Li at 2.02 Å, 1 Fe at 2.09 Å
O ×2 at 0.5143 0.6838 0.2237; neighbours 1 P at 1.51 Å, 2 Li at 1.98–2.09 Å, 1 Fe at 2.36 Å
O ×2 at 0.4699 0.1844 0.2851; neighbours 1 P at 1.50 Å, 1 Fe at 1.94 Å
O ×2 at 0.7031 0.4448 0.3423; neighbours 1 P at 1.54 Å, 1 Fe at 1.97 Å, 1 Li at 2.07 Å
O ×2 at 0.5947 0.9607 0.3244; neighbours 1 P at 1.53 Å, 1 Li at 1.90 Å, 1 Fe at 1.97 Å
O ×2 at 0.7729 0.7109 0.3651; neighbours 1 P at 1.57 Å, 2 Fe at 2.05–2.10 Å
O ×2 at 0.6998 0.1856 0.3668; neighbours 2 P at 1.57 Å
O ×2 at 0.8975 0.3144 0.4240; neighbours 1 P at 1.47 Å, 1 Li at 1.88 Å
O ×2 at 0.9019 0.9863 0.4651; neighbours 1 P at 1.47 Å, 1 Li at 1.83 Å
O ×2 at 0.9941 0.5802 0.3147; neighbours 1 P at 1.50 Å, 1 Fe at 1.91 Å
O ×2 at 0.1788 0.4088 0.3236; neighbours 1 P at 1.49 Å, 1 Fe at 2.03 Å
O ×2 at 0.2150 0.6479 0.4048; neighbours 2 P at 1.56–1.60 Å
O ×2 at 0.2658 0.1533 0.4053; neighbours 1 P at 1.54 Å, 2 Fe at 2.10–2.15 Å
O ×2 at 0.1570 0.8991 0.3864; neighbours 1 P at 1.52 Å, 1 Fe at 1.91 Å
O ×2 at 0.4345 0.4033 0.4681; neighbours 1 P at 1.52 Å, 1 Li at 2.00 Å, 1 Fe at 2.02 Å
O ×2 at 0.3800 0.8195 0.4695; neighbours 1 P at 1.47 Å, 1 Li at 1.77 Å
Volume 489.6 Å³ per formula unit, formation energy -96.88 eV per formula unit

### Li2FeP2O8
Space group P1 (No. 1), 52 atoms in the conventional cell
Cell: a = 8.127 Å, b = 8.153 Å, c = 10.585 Å, α = 89.67 °, β = 88.06 °, γ = 76.60 °
Li ×1 at 0.5553 0.2225 0.5566; neighbours 4 O at 1.88–2.26 Å
Li ×1 at 0.4456 0.2925 0.0682; neighbours 4 O at 1.89–1.97 Å
Li ×1 at 0.5980 0.3790 0.8218; neighbours 4 O at 1.88–2.22 Å
Li ×1 at 0.5466 0.7208 0.9155; neighbours 4 O at 1.85–2.12 Å
Li ×1 at 0.1718 0.8581 0.3573; neighbours 4 O at 1.83–2.05 Å
Li ×1 at 0.4781 0.7779 0.4472; neighbours 4 O at 1.91–2.04 Å
Li ×1 at 0.6492 0.8232 0.1634; neighbours 4 O at 1.92–2.06 Å
Li ×1 at 0.6037 0.9155 0.6712; neighbours 4 O at 1.91–1.99 Å
Fe ×1 at 0.9014 0.0744 0.1538; neighbours 4 O at 1.83–1.93 Å
Fe ×1 at 0.0812 0.4037 0.6610; neighbours 4 O at 1.83–1.89 Å
Fe ×1 at 0.8834 0.6075 0.3451; neighbours 5 O at 1.84–2.18 Å
Fe ×1 at 0.0864 0.9243 0.8304; neighbours 4 O at 1.80–1.91 Å
P ×1 at 0.2545 0.0446 0.5916; neighbours 4 O at 1.51–1.57 Å
P ×1 at 0.7076 0.0291 0.9164; neighbours 4 O at 1.50–1.60 Å
P ×1 at 0.2619 0.4961 0.4107; neighbours 4 O at 1.50–1.58 Å
P ×1 at 0.2204 0.5457 0.8971; neighbours 4 O at 1.51–1.55 Å
P ×1 at 0.7688 0.4525 0.0958; neighbours 4 O at 1.52–1.54 Å
P ×1 at 0.7055 0.5319 0.5959; neighbours 4 O at 1.51–1.57 Å
P ×1 at 0.2751 0.9700 0.0859; neighbours 4 O at 1.51–1.56 Å
P ×1 at 0.7844 0.9386 0.4056; neighbours 4 O at 1.48–1.57 Å
O ×1 at 0.2041 0.0125 0.9567; neighbours 1 P at 1.51 Å, 1 Fe at 1.91 Å
O ×1 at 0.4033 0.1031 0.6403; neighbours 1 P at 1.51 Å, 2 Li at 1.93–1.99 Å
O ×1 at 0.0932 0.1930 0.5965; neighbours 1 P at 1.56 Å, 1 Fe at 1.83 Å
O ×1 at 0.7214 0.0107 0.5309; neighbours 1 P at 1.48 Å, 2 Li at 1.94–1.99 Å
O ×1 at 0.3545 0.1098 0.1404; neighbours 1 P at 1.56 Å, 1 Li at 1.95 Å
O ×1 at 0.8694 0.0557 0.8446; neighbours 1 P at 1.55 Å, 1 Fe at 1.84 Å
O ×1 at 0.8054 0.0812 0.3127; neighbours 1 P at 1.55 Å, 1 Fe at 1.83 Å
O ×1 at 0.5836 0.1971 0.9281; neighbours 1 P at 1.50 Å, 2 Li at 1.88 Å
O ×1 at 0.4151 0.3387 0.3850; neighbours 1 P at 1.58 Å, 1 Li at 2.26 Å
O ×1 at 0.1748 0.4072 0.8213; neighbours 1 P at 1.51 Å, 1 Fe at 1.89 Å
O ×1 at 0.1121 0.4775 0.3335; neighbours 1 P at 1.53 Å, 1 Fe at 1.91 Å
O ×1 at 0.6268 0.3926 0.6444; neighbours 1 P at 1.51 Å, 2 Li at 1.88 Å
O ×1 at 0.2585 0.4882 0.0351; neighbours 1 P at 1.55 Å, 1 Li at 1.97 Å
O ×1 at 0.9087 0.2916 0.1014; neighbours 1 P at 1.53 Å, 1 Fe at 1.87 Å
O ×1 at 0.5955 0.4228 0.1404; neighbours 1 P at 1.54 Å, 1 Li at 1.97 Å
O ×1 at 0.2130 0.5054 0.5512; neighbours 1 P at 1.52 Å, 1 Fe at 1.87 Å
O ×1 at 0.7737 0.4917 0.4559; neighbours 1 P at 1.57 Å, 1 Fe at 1.84 Å
O ×1 at 0.3975 0.5731 0.8674; neighbours 1 P at 1.53 Å, 2 Li at 1.98–2.04 Å
O ×1 at 0.0832 0.7078 0.8905; neighbours 1 P at 1.52 Å, 1 Fe at 1.88 Å
O ×1 at 0.7167 0.5110 0.9630; neighbours 1 P at 1.52 Å, 2 Li at 2.01–2.22 Å
O ×1 at 0.3438 0.6354 0.3685; neighbours 1 P at 1.50 Å, 2 Li at 1.97–2.02 Å
O ×1 at 0.8645 0.5340 0.6740; neighbours 1 P at 1.56 Å, 1 Fe at 1.84 Å
O ×1 at 0.8166 0.5922 0.1714; neighbours 1 P at 1.52 Å, 1 Fe at 1.95 Å, 1 Li at 2.06 Å
O ×1 at 0.5888 0.7049 0.6006; neighbours 1 P at 1.51 Å, 2 Li at 1.91 Å
O ×1 at 0.4335 0.8288 0.0877; neighbours 1 P at 1.52 Å, 2 Li at 1.94–2.12 Å
O ×1 at 0.2084 0.9092 0.6836; neighbours 1 P at 1.57 Å, 1 Fe at 1.80 Å
O ×1 at 0.1302 0.9467 0.1771; neighbours 1 P at 1.54 Å, 1 Fe at 1.93 Å, 1 Li at 2.05 Å
O ×1 at 0.6428 0.8922 0.8551; neighbours 1 P at 1.50 Å, 2 Li at 1.85–1.98 Å
O ×1 at 0.2857 0.9687 0.4612; neighbours 1 P at 1.51 Å, 2 Li at 1.83–1.94 Å
O ×1 at 0.9579 0.8057 0.4054; neighbours 1 P at 1.57 Å, 1 Li at 1.94 Å, 1 Fe at 1.97 Å
O ×1 at 0.6748 0.8301 0.3431; neighbours 1 P at 1.56 Å, 2 Li at 1.92–2.04 Å, 1 Fe at 2.18 Å
O ×1 at 0.7671 0.9699 0.0556; neighbours 1 P at 1.60 Å, 1 Fe at 1.88 Å, 1 Li at 2.02 Å
Volume 170.5 Å³ per formula unit, formation energy -28.30 eV per formula unit

### LiFePO4
Space group Pna2_1 (No. 33), 28 atoms in the conventional cell
Cell: a = 7.363 Å, b = 7.849 Å, c = 5.355 Å
Li ×4 at 0.9852 0.7311 0.3737; neighbours 4 O at 1.93–2.24 Å
Fe ×4 at 0.1985 0.0699 0.4783; neighbours 5 O at 2.01–2.41 Å
P ×4 at 0.7474 0.5411 0.9979; neighbours 4 O at 1.52–1.56 Å
O ×4 at 0.8725 0.5324 0.2286; neighbours 1 P at 1.54 Å, 1 Li at 1.93 Å, 1 Fe at 2.02 Å
O ×4 at 0.2382 0.6260 0.3466; neighbours 1 P at 1.55 Å, 2 Li at 2.04–2.14 Å, 1 Fe at 2.07 Å
O ×4 at 0.5547 0.5528 0.1173; neighbours 1 P at 1.56 Å, 2 Fe at 2.01–2.41 Å, 1 Li at 2.24 Å
O ×4 at 0.7878 0.6909 0.8273; neighbours 1 P at 1.52 Å, 1 Fe at 2.05 Å
Volume 77.4 Å³ per formula unit, formation energy -15.90 eV per formula unit

### LiFePO4
Space group P6_222 (No. 180), 21 atoms in the conventional cell
Cell: a = 5.169 Å, c = 13.054 Å
Li ×3 at 0.0000 0.0000 0.1667; neighbours 4 O at 2.00 Å
Fe ×3 at 0.0000 0.5000 0.6667; neighbours 4 O at 1.96 Å
P ×3 at 0.0000 0.5000 0.1667; neighbours 4 O at 1.53 Å
O ×12 at 0.1833 0.7795 0.1011; neighbours 1 P at 1.53 Å, 1 Fe at 1.96 Å, 1 Li at 2.00 Å
Volume 100.7 Å³ per formula unit, formation energy -15.87 eV per formula unit
Same arrangement of atoms: LiMnPO4, LiCoPO4